# Relaxed crystal structures (calculated, from a machine-learned potential, ±5 kJ/mol per atom)

### IrB
Space group Amm2 (No. 38), 4 atoms in the conventional cell
Cell: a = 2.704 Å, b = 2.939 Å, c = 5.349 Å
B ×2 at 0.5000 0.5000 0.8357; neighbours 6 Ir at 2.20–2.22 Å
Ir ×2 at 0.0000 0.0000 0.6642; neighbours 6 B at 2.20–2.22 Å, 8 Ir at 2.70–3.05 Å
Volume 21.3 Å³ per formula unit, formation energy -20 kJ/mol

### Cs3H6Ge9N2
Space group P2_1/c (No. 14), 80 atoms in the conventional cell
Cell: a = 8.890 Å, b = 14.045 Å, c = 16.756 Å, β = 118.18 °
Cs ×4 at 0.8594 0.0994 0.3975; neighbours 9 Ge at 3.62–4.42 Å, 1 N at 3.82 Å
Cs ×4 at 0.2757 0.2320 0.3403; neighbours 2 N at 3.28–3.81 Å, 9 Ge at 3.61–4.40 Å
Cs ×4 at 0.7423 0.4720 0.4862; neighbours 4 N at 3.19–3.55 Å, 8 Ge at 3.81–4.40 Å
Ge ×4 at 0.6660 0.8590 0.3972; neighbours 4 Ge at 2.51–2.68 Å, 3 Cs at 3.79–4.37 Å
Ge ×4 at 0.8187 0.2332 0.2002; neighbours 5 Ge at 2.54–2.87 Å, 3 Cs at 3.61–4.40 Å
Ge ×4 at 0.5705 0.2849 0.2483; neighbours 5 Ge at 2.57–2.82 Å, 3 Cs at 3.68–4.40 Å
Ge ×4 at 0.7008 0.2120 0.5371; neighbours 4 Ge at 2.51–2.66 Å, 3 Cs at 3.62–3.81 Å
Ge ×4 at 0.1573 0.9284 0.3441; neighbours 5 Ge at 2.59–2.87 Å, 3 Cs at 3.98–4.42 Å
Ge ×4 at 0.5178 0.0767 0.5387; neighbours 5 Ge at 2.46–2.62 Å, 1 Cs at 3.70 Å
Ge ×4 at 0.4061 0.9758 0.2969; neighbours 5 Ge at 2.60–2.82 Å, 3 Cs at 3.95–4.28 Å
Ge ×4 at 0.4995 0.2941 0.5934; neighbours 4 Ge at 2.57–2.65 Å, 3 Cs at 3.81–4.22 Å
Ge ×4 at 0.8589 0.3741 0.3075; neighbours 4 Ge at 2.58–2.60 Å, 4 Cs at 3.85–4.20 Å
H ×4 at 0.1866 0.4593 0.2922; neighbours 1 N at 1.02 Å
H ×4 at 0.3553 0.4378 0.2809; neighbours 1 N at 1.02 Å
H ×4 at 0.3463 0.5331 0.3332; neighbours 1 N at 1.02 Å
H ×4 at 0.2030 0.3334 0.6049; neighbours 1 N at 1.02 Å
H ×4 at 0.0231 0.3200 0.6067; neighbours 1 N at 1.02 Å
H ×4 at 0.1491 0.4095 0.6605; neighbours 1 N at 1.02 Å
N ×4 at 0.3166 0.4623 0.3256; neighbours 3 H at 1.02 Å, 4 Cs at 3.28–3.82 Å
N ×4 at 0.1022 0.3701 0.6027; neighbours 3 H at 1.02 Å, 3 Cs at 3.19–3.81 Å
Volume 461.0 Å³ per formula unit, formation energy -350 kJ/mol